# Crystal structures (calculated, ±0.03 eV/atom)

LiMnOF2
Space group C2/c (No. 15), 40 atoms in the conventional cell
Cell: a = 5.145 Å, b = 8.967 Å, c = 9.468 Å, β = 103.20 °
Li ×8 at 0.4167 0.8952 0.5694; neighbours 2 F at 1.83–1.89 Å, 2 O at 1.99–2.01 Å
Mn ×4 at 0.5000 0.7868 0.2500; neighbours 2 O at 1.87 Å, 4 F at 1.98–2.10 Å
Mn ×4 at 0.0000 0.0642 0.7500; neighbours 2 O at 1.88 Å, 4 F at 2.00–2.05 Å
O ×8 at 0.3557 0.9268 0.3563; neighbours 2 Mn at 1.87 Å, 2 Li at 1.99–2.01 Å
F ×8 at 0.8948 0.2238 0.8736; neighbours 1 Li at 1.83 Å, 2 Mn at 2.00–2.10 Å
F ×8 at 0.1028 0.8841 0.6414; neighbours 1 Li at 1.89 Å, 2 Mn at 1.98–2.05 Å
Volume 53.2 Å³ per formula unit, formation energy -2.606 eV/atom

---

LiMn6O4F8
Space group P1 (No. 1), 19 atoms in the conventional cell
Cell: a = 4.911 Å, b = 5.758 Å, c = 7.817 Å, α = 85.87 °, β = 86.33 °, γ = 84.88 °
Li ×1 at 0.4888 0.5192 0.4881; neighbours 2 F at 1.85 Å, 3 O at 2.01–2.22 Å
Mn ×1 at 0.4870 0.4983 0.0100; neighbours 4 F at 2.07–2.24 Å, 2 O at 2.14–2.20 Å
Mn ×1 at 0.6138 0.8429 0.6832; neighbours 3 O at 1.86–1.89 Å, 2 F at 1.98–2.32 Å
Mn ×1 at 0.4677 0.1195 0.3327; neighbours 4 F at 2.03–2.39 Å, 2 O at 2.12–2.15 Å
Mn ×1 at 0.9764 0.3316 0.6815; neighbours 2 O at 1.80–1.88 Å, 4 F at 1.95–2.22 Å
Mn ×1 at 0.9921 0.6408 0.3340; neighbours 2 O at 1.81–1.97 Å, 4 F at 2.04–2.09 Å
Mn ×1 at 0.0067 0.9988 0.9931; neighbours 5 F at 2.04–2.17 Å, 1 O at 2.06 Å
O ×1 at 0.8411 0.0591 0.7573; neighbours 3 Mn at 1.80–2.06 Å
O ×1 at 0.6600 0.5218 0.7437; neighbours 3 Mn at 1.87–2.20 Å, 1 Li at 2.22 Å
O ×1 at 0.6756 0.8161 0.4476; neighbours 3 Mn at 1.86–2.12 Å, 1 Li at 2.01 Å
O ×1 at 0.3037 0.4713 0.2656; neighbours 3 Mn at 1.81–2.15 Å, 1 Li at 2.06 Å
F ×1 at 0.8113 0.3455 0.4226; neighbours 1 Li at 1.86 Å, 3 Mn at 2.05–2.39 Å
F ×1 at 0.8279 0.6847 0.0994; neighbours 3 Mn at 2.04–2.24 Å
F ×1 at 0.6699 0.1782 0.1006; neighbours 3 Mn at 2.03–2.07 Å
F ×1 at 0.3194 0.1576 0.5906; neighbours 3 Mn at 2.00–2.32 Å
F ×1 at 0.3784 0.8423 0.8988; neighbours 3 Mn at 1.98–2.14 Å
F ×1 at 0.1426 0.6092 0.5800; neighbours 1 Li at 1.85 Å, 2 Mn at 1.95–2.09 Å
F ×1 at 0.1558 0.9433 0.2450; neighbours 3 Mn at 2.04–2.14 Å
F ×1 at 0.1679 0.3261 0.9178; neighbours 3 Mn at 2.12–2.14 Å
Volume 219.2 Å³ per formula unit, formation energy -2.534 eV/atom

---

Li3MnOF4
Space group Cm (No. 8), 18 atoms in the conventional cell
Cell: a = 9.539 Å, b = 3.682 Å, c = 6.502 Å, β = 129.62 °
Li ×2 at 0.5418 0.0000 0.7185; neighbours 4 F at 1.85–1.99 Å, 1 O at 2.00 Å
Li ×2 at 0.2996 0.5000 0.3443; neighbours 4 F at 1.85–2.11 Å, 1 O at 2.06 Å
Li ×2 at 0.6825 0.5000 0.5868; neighbours 5 F at 1.89–2.16 Å
Mn ×2 at 0.5005 0.5000 0.0149; neighbours 2 O at 1.86 Å, 4 F at 1.90–2.20 Å
O ×2 at 0.0282 0.5000 0.0124; neighbours 2 Mn at 1.86 Å, 2 Li at 2.00–2.06 Å
F ×2 at 0.2800 0.0000 0.3973; neighbours 4 Li at 1.90–1.99 Å, 1 Mn at 2.20 Å
F ×2 at 0.4463 0.5000 0.2506; neighbours 2 Li at 1.85–1.89 Å, 1 Mn at 1.90 Å
F ×2 at 0.5415 0.5000 0.7463; neighbours 4 Li at 1.85–2.16 Å, 1 Mn at 2.02 Å
F ×2 at 0.7247 0.0000 0.6850; neighbours 3 Li at 1.89 Å, 1 Mn at 2.08 Å
Volume 88.0 Å³ per formula unit, formation energy -2.845 eV/atom

---

Li7MnO4F2
Space group P1 (No. 1), 28 atoms in the conventional cell
Cell: a = 5.388 Å, b = 5.536 Å, c = 10.097 Å, α = 75.68 °, β = 76.78 °, γ = 61.21 °
Li ×1 at 0.0182 0.7241 0.8345; neighbours 2 F at 1.79–1.95 Å, 2 O at 1.85–1.91 Å
Li ×1 at 0.2237 0.8910 0.3201; neighbours 1 F at 1.83 Å, 3 O at 1.85–1.99 Å
Li ×1 at 0.3684 0.8551 0.6694; neighbours 1 F at 1.91 Å, 3 O at 1.97–2.01 Å
Li ×1 at 0.6283 0.8632 0.1757; neighbours 1 F at 1.90 Å, 3 O at 1.96–1.99 Å
Li ×1 at 0.0859 0.4259 0.6524; neighbours 2 O at 1.88 Å, 2 F at 1.96–1.98 Å
Li ×1 at 0.3576 0.5796 0.1575; neighbours 3 O at 1.93–2.07 Å, 1 F at 1.95 Å
Li ×1 at 0.7572 0.8505 0.5240; neighbours 3 O at 1.98–2.07 Å, 1 F at 2.09 Å
Li ×1 at 0.3990 0.2418 0.0204; neighbours 3 O at 1.90–1.97 Å, 1 F at 2.36 Å
Li ×1 at 0.6494 0.4722 0.8322; neighbours 3 O at 1.89–2.00 Å, 1 F at 2.00 Å
Li ×1 at 0.9689 0.5175 0.3469; neighbours 2 O at 1.80–1.92 Å, 2 F at 1.98–2.00 Å
Li ×1 at 0.4243 0.0677 0.8234; neighbours 3 O at 1.87–2.03 Å, 1 F at 1.96 Å
Li ×1 at 0.5536 0.1642 0.3270; neighbours 3 O at 1.89–1.98 Å, 1 F at 2.06 Å
Li ×1 at 0.7854 0.1409 0.6836; neighbours 3 O at 1.88–1.91 Å, 1 F at 1.90 Å
Li ×1 at 0.9299 0.2788 0.1775; neighbours 2 F at 1.82–1.87 Å, 2 O at 1.84–1.87 Å
Mn ×1 at 0.9967 0.0116 0.9965; neighbours 4 O at 1.91–1.95 Å, 2 F at 2.28–2.47 Å
Mn ×1 at 0.5132 0.4971 0.4958; neighbours 4 O at 1.88–1.98 Å, 2 F at 2.28–2.47 Å
O ×1 at 0.2555 0.9740 0.1149; neighbours 5 Li at 1.87–1.99 Å, 1 Mn at 1.94 Å
O ×1 at 0.3009 0.7851 0.8736; neighbours 4 Li at 1.85–1.98 Å, 1 Mn at 1.91 Å
O ×1 at 0.5813 0.7987 0.3778; neighbours 5 Li at 1.90–2.07 Å, 1 Mn at 1.94 Å
O ×1 at 0.2883 0.5229 0.3703; neighbours 4 Li at 1.80–2.07 Å, 1 Mn at 1.88 Å
O ×1 at 0.7149 0.5149 0.6259; neighbours 5 Li at 1.88–2.00 Å, 1 Mn at 1.93 Å
O ×1 at 0.4730 0.1728 0.6151; neighbours 5 Li at 1.88–2.03 Å, 1 Mn at 1.98 Å
O ×1 at 0.6676 0.2118 0.1247; neighbours 5 Li at 1.84–1.98 Å, 1 Mn at 1.95 Å
O ×1 at 0.7261 0.0761 0.8809; neighbours 5 Li at 1.87–1.98 Å, 1 Mn at 1.92 Å
F ×1 at 0.0723 0.7927 0.6334; neighbours 5 Li at 1.90–2.09 Å, 1 Mn at 2.47 Å
F ×1 at 0.0458 0.3821 0.8561; neighbours 4 Li at 1.79–2.00 Å, 1 Mn at 2.28 Å
F ×1 at 0.0052 0.5772 0.1410; neighbours 5 Li at 1.82–2.36 Å, 1 Mn at 2.47 Å
F ×1 at 0.8938 0.1925 0.3696; neighbours 4 Li at 1.83–2.06 Å, 1 Mn at 2.28 Å
Volume 126.8 Å³ per formula unit, formation energy -2.343 eV/atom

---

Li2MnO2F
Space group Cmcm (No. 63), 24 atoms in the conventional cell
Cell: a = 3.868 Å, b = 9.399 Å, c = 6.214 Å
Li ×4 at 0.0000 0.3298 0.7500; neighbours 2 F at 1.93 Å, 3 O at 1.99–2.23 Å
Li ×4 at 0.0000 0.3726 0.2500; neighbours 1 F at 1.90 Å, 4 O at 1.94–1.96 Å
Mn ×4 at 0.5000 0.5000 0.0000; neighbours 4 O at 1.91–1.93 Å, 2 F at 2.23 Å
O ×4 at 0.5000 0.3814 0.2500; neighbours 2 Mn at 1.91 Å, 3 Li at 1.94–1.99 Å
O ×4 at 0.5000 0.0000 0.5000; neighbours 2 Mn at 1.93 Å, 4 Li at 1.96–2.23 Å
F ×4 at 0.5000 0.3293 0.7500; neighbours 3 Li at 1.90–1.93 Å, 2 Mn at 2.23 Å
Volume 56.5 Å³ per formula unit, formation energy -2.430 eV/atom

---

Li4Mn5O9F
Space group Cm (No. 8), 38 atoms in the conventional cell
Cell: a = 9.682 Å, b = 2.828 Å, c = 13.677 Å, β = 102.31 °
Li ×2 at 0.2951 0.5000 0.6118; neighbours 5 O at 2.05–2.12 Å
Li ×2 at 0.6186 0.0000 0.2000; neighbours 1 F at 1.90 Å, 5 O at 2.02–2.20 Å
Li ×2 at 0.3734 0.0000 0.8187; neighbours 5 O at 1.97–2.18 Å
Li ×2 at 0.7180 0.5000 0.3947; neighbours 6 O at 2.07–2.26 Å
Mn ×2 at 0.9215 0.0000 0.2975; neighbours 6 O at 1.84–2.02 Å
Mn ×2 at 0.1580 0.5000 0.8985; neighbours 5 O at 1.90–2.33 Å, 1 F at 2.35 Å
Mn ×2 at 0.8365 0.5000 0.0908; neighbours 4 O at 2.04–2.48 Å, 2 F at 2.15 Å
Mn ×2 at 0.0112 0.5000 0.4950; neighbours 6 O at 1.92–2.22 Å
Mn ×2 at 0.0821 0.0000 0.6976; neighbours 6 O at 1.92–2.35 Å
O ×2 at 0.8807 0.0000 0.4367; neighbours 3 Mn at 1.95–2.02 Å, 2 Li at 2.10 Å
O ×2 at 0.9663 0.0000 0.1737; neighbours 3 Mn at 1.84–2.06 Å, 2 Li at 2.02 Å
O ×2 at 0.2155 0.5000 0.7414; neighbours 3 Mn at 1.92–2.33 Å, 3 Li at 2.08–2.18 Å
O ×2 at 0.0553 0.5000 0.3427; neighbours 3 Mn at 1.93–2.21 Å, 3 Li at 2.12–2.17 Å
O ×2 at 0.9520 0.5000 0.6429; neighbours 3 Mn at 1.93–2.22 Å, 2 Li at 2.05 Å
O ×2 at 0.7892 0.5000 0.2620; neighbours 3 Mn at 1.90–2.48 Å, 3 Li at 2.07–2.20 Å
O ×2 at 0.2897 0.0000 0.9380; neighbours 3 Mn at 1.90–2.04 Å, 1 Li at 1.97 Å
O ×2 at 0.0286 0.0000 0.8463; neighbours 3 Mn at 1.92–2.20 Å, 2 Li at 2.04 Å
O ×2 at 0.1432 0.0000 0.5401; neighbours 3 Mn at 1.92–2.35 Å, 3 Li at 2.12–2.26 Å
F ×2 at 0.6654 0.0000 0.0717; neighbours 1 Li at 1.90 Å, 3 Mn at 2.15–2.35 Å
Volume 182.9 Å³ per formula unit, formation energy -2.204 eV/atom